# Median bond lengths in relaxed crystals (calculated, from a machine-learned potential)

Sr(II)–Cl: neighbours 6; average length, median 2.84 Å; average length, middle 80% 2.80–2.88 Å; crystals 8; example CsSrCl3. Sr(II)–Cl: neighbours 7; average length, median 2.95 Å; average length, middle 80% 2.93–3.03 Å; crystals 7; example RbSr2Cl5. Sr(II)–Cl: neighbours 8; average length, median 3.01 Å; average length, middle 80% 2.98–3.06 Å; crystals 17; example SrLa2Cl8.

| bond | neighbours | average length, median (Å) | average length, middle 80% (Å) | crystals | example |
| --- | --- | --- | --- | --- | --- |
| Sr–Cl | 6 | 2.85 | 2.81–2.90 | 12 | RbSrCl3 |
| Sr–Cl | 7 | 2.95 | 2.93–3.03 | 9 | Sr3LaCl9 |
| Sr–Cl | 8 | 3.01 | 2.96–3.06 | 23 | SrCl3 |

Ti(II)–I: neighbours 6; average length, median 2.90 Å; average length, middle 80% 2.88–2.90 Å; crystals 4; example KTiI3.

bond: Tl(I)–O, Tl(I)–O, Tl(I)–O, Tl(I)–O
neighbours: 3, 4, 5, 6
average length, median (Å): 2.51, 2.78, 2.86, 2.89
average length, middle 80% (Å): 2.36–2.57, 2.56–2.91, 2.84–2.90, 2.83–2.97
crystals: 13, 8, 4, 10
example: CsTlO, TlPO3, TlAgP2O6, TlScO2

- Tl–S: neighbours 3, average length, median 2.90 Å, average length, middle 80% 2.79–3.27 Å, crystals 6, example Tl2S
- Tl–S: neighbours 4, average length, median 3.05 Å, average length, middle 80% 2.52–3.24 Å, crystals 30, example Tl6TaVS8
- Tl–S: neighbours 5, average length, median 3.21 Å, average length, middle 80% 3.09–3.26 Å, crystals 24, example Tl4Sn5S12
- Tl–S: neighbours 6, average length, median 3.21 Å, average length, middle 80% 3.11–3.32 Å, crystals 61, example TlFeS2
- Tl–S: neighbours 7, average length, median 3.27 Å, average length, middle 80% 3.21–3.38 Å, crystals 33, example Tl2LaP2S7
- Tl–S: neighbours 8, average length, median 3.31 Å, average length, middle 80% 3.22–3.38 Å, crystals 54, example TlCu7S4
- Tl–S: neighbours 9, average length, median 3.34 Å, average length, middle 80% 3.25–3.37 Å, crystals 16, example TlBiP2S6
- Tl–S: neighbours 10, average length, median 3.39 Å, average length, middle 80% 3.22–3.44 Å, crystals 12, example TlCr5S8

- Tm–Br: neighbours 6, average length, median 2.82 Å, average length, middle 80% 2.75–2.90 Å, crystals 8, example RbTmBr3